Crystal structures (computed, machine-learned potential, ±0.05 eV per atom)

BaBSbS4
Space group Pnma (No. 62), 28 atoms in the conventional cell
Cell: a = 9.600 Å, b = 6.206 Å, c = 11.629 Å
Ba ×4 at 0.9848 0.2500 0.6678; neighbours 9 S at 3.15–3.36 Å
B ×4 at 0.6911 0.2500 0.4489; neighbours 3 S at 1.78–1.81 Å
Sb ×4 at 0.3134 0.2500 0.4614; neighbours 3 S at 2.38–2.52 Å
S ×4 at 0.6664 0.2500 0.6009; neighbours 1 B at 1.78 Å, 2 Ba at 3.15–3.21 Å
S ×4 at 0.0739 0.2500 0.4070; neighbours 1 Sb at 2.38 Å, 3 Ba at 3.15–3.27 Å
S ×8 at 0.2922 0.5005 0.6313; neighbours 1 B at 1.81 Å, 1 Sb at 2.52 Å, 2 Ba at 3.36 Å
Volume 173.2 Å³ per formula unit, formation energy -7.71 eV per formula unit

Ba2Sr5B4S13
Space group C2/c (No. 15), 96 atoms in the conventional cell
Cell: a = 9.792 Å, b = 23.235 Å, c = 9.776 Å, β = 90.09 °
Ba ×4 at 0.0000 0.8300 0.7500; neighbours 9 S at 3.02–3.32 Å
Ba ×4 at 0.0000 0.5090 0.7500; neighbours 8 S at 3.16–3.21 Å
Sr ×4 at 0.5000 0.5011 0.7500; neighbours 8 S at 3.05–3.17 Å
Sr ×8 at 0.6078 0.8283 0.9751; neighbours 8 S at 2.96–3.29 Å
Sr ×8 at 0.7253 0.6730 0.6425; neighbours 8 S at 2.95–3.31 Å
B ×8 at 0.5973 0.6165 0.9282; neighbours 3 S at 1.81–1.85 Å
B ×8 at 0.6789 0.8853 0.6517; neighbours 3 S at 1.81–1.85 Å
S ×8 at 0.6001 0.6959 0.9319; neighbours 1 B at 1.85 Å, 4 Sr at 3.05–3.31 Å, 1 Ba at 3.32 Å
S ×8 at 0.5521 0.5808 0.5046; neighbours 1 B at 1.81 Å, 3 Sr at 3.05–3.17 Å, 1 Ba at 3.28 Å
S ×8 at 0.7477 0.9207 0.8011; neighbours 1 B at 1.81 Å, 2 Sr at 3.06–3.14 Å, 2 Ba at 3.21–3.29 Å
S ×8 at 0.7341 0.5783 0.8438; neighbours 1 B at 1.81 Å, 3 Sr at 2.95–3.20 Å, 1 Ba at 3.20 Å
S ×8 at 0.5942 0.9227 0.5134; neighbours 1 B at 1.81 Å, 2 Sr at 2.96–3.22 Å, 2 Ba at 3.16–3.20 Å
S ×8 at 0.6810 0.8056 0.6508; neighbours 1 B at 1.85 Å, 4 Sr at 3.05–3.29 Å, 1 Ba at 3.32 Å
S ×4 at 0.0000 0.6999 0.7500; neighbours 4 Sr at 2.95 Å, 1 Ba at 3.02 Å
Volume 556.1 Å³ per formula unit, formation energy -41.46 eV per formula unit

BaB2Se6
Space group Cmce (No. 64), 36 atoms in the conventional cell
Cell: a = 11.262 Å, b = 7.614 Å, c = 10.292 Å
Ba ×4 at 0.5000 0.5000 0.5000; neighbours 12 Se at 3.35–3.80 Å
B ×8 at 0.6138 0.5000 0.0000; neighbours 4 Se at 2.03–2.07 Å
Se ×16 at 0.7102 0.6859 0.0945; neighbours 1 B at 2.03 Å, 1 Se at 2.35 Å, 2 Ba at 3.50–3.69 Å
Se ×8 at 0.5000 0.3977 0.1385; neighbours 2 B at 2.07 Å, 2 Ba at 3.35–3.80 Å
Volume 220.6 Å³ per formula unit, formation energy -6.52 eV per formula unit

Ba3SmB24
Space group P4/mmm (No. 123), 28 atoms in the conventional cell
Cell: a = 4.216 Å, c = 16.876 Å
Ba ×2 at 0.0000 0.0000 0.2492; neighbours 24 B at 3.10–3.13 Å, 1 Sm at 4.21 Å, 5 Ba at 4.22–4.23 Å
Ba ×1 at 0.0000 0.0000 0.5000; neighbours 24 B at 3.11 Å, 6 Ba at 4.22–4.23 Å
Sm ×1 at 0.0000 0.0000 0.0000; neighbours 24 B at 3.06–3.09 Å, 2 Ba at 4.21 Å, 4 Sm at 4.22 Å
B ×8 at 0.2029 0.5000 0.1217; neighbours 5 B at 1.71–1.78 Å, 2 Sm at 3.06 Å, 2 Ba at 3.13 Å
B ×8 at 0.2045 0.5000 0.3740; neighbours 5 B at 1.72–1.77 Å, 4 Ba at 3.10–3.12 Å
B ×2 at 0.5000 0.5000 0.1964; neighbours 5 B at 1.74–1.78 Å, 4 Ba at 3.11 Å
B ×2 at 0.5000 0.5000 0.4482; neighbours 5 B at 1.75–1.77 Å, 4 Ba at 3.11 Å
B ×2 at 0.5000 0.5000 0.7003; neighbours 5 B at 1.74–1.77 Å, 4 Ba at 3.10 Å
B ×2 at 0.5000 0.5000 0.9510; neighbours 5 B at 1.65–1.75 Å, 4 Sm at 3.09 Å
Volume 299.9 Å³ per formula unit, formation energy -13.94 eV per formula unit